# Relaxed crystal structures (calculated, ±1.5 kcal/mol per atom)

### CaAsO7
Space group Pbca (No. 61), 72 atoms in the conventional cell
Cell: a = 8.931 Å, b = 14.059 Å, c = 9.631 Å
Ca ×8 at 0.8309 0.1369 0.3747; neighbours 7 O at 2.21–2.75 Å
As ×8 at 0.6659 0.3773 0.4368; neighbours 4 O at 1.63–2.00 Å
O ×8 at 0.7720 0.2894 0.3861; neighbours 1 As at 1.63 Å, 1 Ca at 2.21 Å
O ×8 at 0.0978 0.1293 0.2772; neighbours 1 O at 1.32 Å, 2 Ca at 2.55–2.56 Å
O ×8 at 0.7260 0.4839 0.3980; neighbours 1 As at 1.63 Å, 1 Ca at 2.22 Å
O ×8 at 0.0517 0.4327 0.3781; neighbours 1 O at 1.20 Å
O ×8 at 0.6064 0.3630 0.0700; neighbours 1 O at 1.20 Å, 1 Ca at 2.75 Å
O ×8 at 0.7150 0.1262 0.1393; neighbours 1 O at 1.32 Å, 1 As at 2.00 Å, 1 Ca at 2.50 Å
O ×8 at 0.9853 0.3593 0.0561; neighbours 1 As at 1.63 Å, 1 Ca at 2.23 Å
Volume 151.2 Å³ per formula unit, formation energy -252 kcal/mol

---

### PaP2
Space group P4/nmm (No. 129), 6 atoms in the conventional cell, origin choice 2
Cell: a = 3.821 Å, c = 7.887 Å
Pa ×2 at 0.2500 0.2500 0.7226; neighbours 9 P at 2.78–2.90 Å, 8 Pa at 3.82–4.43 Å
P ×2 at 0.2500 0.2500 0.3621; neighbours 5 Pa at 2.78–2.84 Å
P ×2 at 0.2500 0.7500 0.0000; neighbours 4 Pa at 2.90 Å
Volume 57.6 Å³ per formula unit, formation energy -84 kcal/mol